Relaxed crystal structure (calculated, ±0.03 eV/atom)

### Lu2SO2
Space group P-3m1 (No. 164), 5 atoms in the conventional cell
Cell: a = 3.692 Å, c = 6.456 Å
Lu ×2 at 0.6667 0.3333 0.7172; neighbours 4 O at 2.20–2.24 Å, 3 S at 2.81 Å
S ×1 at 0.0000 0.0000 0.0000; neighbours 6 Lu at 2.81 Å
O ×2 at 0.6667 0.3333 0.3702; neighbours 4 Lu at 2.20–2.24 Å
Volume 76.2 Å³ per formula unit, formation energy -3.552 eV/atom

---

Mg2Lu3GS8 in R-3m (No. 166): G = Cr, Mo and W

{"compound": "Mg2Lu3CrS8", "a (Å)": "7.618", "c (Å)": "18.401", "G–S distance (Å)": "2.49", "formation energy (eV/atom)": "−1.894"}
{"compound": "Mg2Lu3MoS8", "a (Å)": "7.661", "c (Å)": "18.424", "G–S distance (Å)": "2.54", "formation energy (eV/atom)": "−1.819"}
{"compound": "Mg2Lu3WS8", "a (Å)": "7.661", "c (Å)": "18.357", "G–S distance (Å)": "2.53", "formation energy (eV/atom)": "−1.755"}

---

Relaxed crystal structure (±0.7 kcal/mol per atom)

### Lu2S3
Space group P6_3cm (No. 185), 30 atoms in the conventional cell
Cell: a = 6.716 Å, c = 18.237 Å
Lu ×2 at 0.0000 0.0000 0.9544; neighbours 6 S at 2.70 Å
Lu ×2 at 0.0000 0.0000 0.6573; neighbours 6 S at 2.58–2.78 Å
Lu ×4 at 0.3333 0.6667 0.9913; neighbours 6 S at 2.61–2.76 Å
Lu ×4 at 0.3333 0.6667 0.7921; neighbours 6 S at 2.55–2.84 Å
S ×6 at 0.0000 0.3680 0.8947; neighbours 5 Lu at 2.70–2.84 Å
S ×6 at 0.0000 0.3017 0.5528; neighbours 4 Lu at 2.61–2.78 Å
S ×6 at 0.0000 0.6618 0.7240; neighbours 3 Lu at 2.55–2.58 Å
Volume 118.7 Å³ per formula unit, formation energy -264 kcal/mol